Isostructural MBi2IO4, M = Pr, Nd, Eu, Dy, Ho, Er, Yb and Lu, P4/mmm (No. 123) (calculated, ±3 kJ/mol per atom)

compound: PrBi2IO4, NdBi2IO4, EuBi2IO4, DyBi2IO4, HoBi2IO4, ErBi2IO4, YbBi2IO4, LuBi2IO4
a (Å): 3.950, 3.941, 3.914, 3.890, 3.882, 3.875, 3.858, 3.851
c (Å): 9.551, 9.537, 9.545, 9.487, 9.488, 9.485, 9.501, 9.496
M–O distance (Å): 2.45, 2.44, 2.41, 2.38, 2.37, 2.36, 2.35, 2.34
energy of formation (kJ/mol): -1551, -1557, -1474, -1584, -1588, -1592, -1520, -1578

* * *

Isostructural RBi3Ru4O14, R = Pr, Nd, Sm and Dy, R-3m (No. 166) (±0.03 eV/atom)

compound     a (Å)  c (Å)   volume per formula unit (Å³)  formation energy (eV/atom)
PrBi3Ru4O14  7.253  17.851  271.1                         -1.406
NdBi3Ru4O14  7.246  17.840  270.4                         -1.409
SmBi3Ru4O14  7.231  17.826  269.1                         -1.412
DyBi3Ru4O14  7.215  17.771  267.0                         -1.423